Crystal structures (computed, from a machine-learned potential, ±1.2 kcal/mol per atom)

### Rb2TbF6
Space group C2/c (No. 15), 36 atoms in the conventional cell
Cell: a = 6.807 Å, b = 11.787 Å, c = 7.202 Å, β = 91.48 °
Rb ×8 at 0.4754 0.1572 0.4976; neighbours 10 F at 2.79–3.30 Å
Tb ×4 at 0.5000 0.4554 0.2500; neighbours 8 F at 2.11–2.25 Å
F ×8 at 0.5403 0.5973 0.4571; neighbours 2 Tb at 2.22–2.25 Å, 2 Rb at 2.91–3.05 Å
F ×8 at 0.3123 0.6886 0.7194; neighbours 1 Tb at 2.13 Å, 4 Rb at 2.79–2.91 Å
F ×8 at 0.7126 0.0168 0.2831; neighbours 1 Tb at 2.11 Å, 4 Rb at 2.80–3.30 Å
Volume 144.4 Å³ per formula unit, formation energy -725 kcal/mol

---

### PmEuHg2
Space group Fm-3m (No. 225), 16 atoms in the conventional cell
Cell: a = 7.583 Å
Pm ×4 at 0.0000 0.5000 0.5000; neighbours 8 Hg at 3.28 Å, 6 Eu at 3.79 Å
Eu ×4 at 0.5000 0.0000 0.0000; neighbours 8 Hg at 3.28 Å, 6 Pm at 3.79 Å
Hg ×8 at 0.2500 0.2500 0.2500; neighbours 4 Eu at 3.28 Å, 4 Pm at 3.28 Å
Volume 109.0 Å³ per formula unit, formation energy -57 kcal/mol